## Crystal structures of AlMo4S8 (calculated, ±2 kcal/mol)

1) R3m, 227.8 Å³ per formula unit, relative energy 0.0 kcal/mol; a = 6.896 Å, c = 16.594 Å
   Al: 4 S at 2.25 Å
   Mo: 6 S at 2.33–2.60 Å, 3 Mo at 2.75–2.86 Å
   S: 0 to 1 Al at 2.25 Å, 3 Mo at 2.33–2.60 Å

2) Cm, 244.8 Å³ per formula unit, relative energy 142.1 kcal/mol; a = 11.023 Å, b = 7.519 Å, c = 7.054 Å, β = 123.1 °
   Al: 5 S at 2.28–2.36 Å
   Mo: 4 to 6 S at 2.24–2.77 Å, 3 Mo at 2.74–2.89 Å
   S: 1 to 3 Mo at 2.24–2.77 Å, 0 to 1 Al at 2.28–2.36 Å

---

## Crystal structures of AlMoO3 (±3 kJ/mol)

1) P6_3/mmc, 54.2 Å³ per formula unit, relative energy 126.7 kJ/mol
   Al: 6 O at 2.05 Å
   Mo: 5 O at 1.85–2.15 Å
   O: 0 to 3 Al at 2.05 Å, 1 to 3 Mo at 1.85–2.15 Å
2) Cmc2_1, 50.8 Å³ per formula unit, relative energy 0.0 kJ/mol
   Al: 5 to 6 O at 1.82–2.20 Å
   Mo: 5 O at 1.94–2.16 Å, 1 to 2 Mo at 2.84 Å
   O: 1 to 3 Mo at 1.94–2.16 Å, 0 to 3 Al at 1.82–2.20 Å
3) Pnma, 51.8 Å³ per formula unit, relative energy 24.1 kJ/mol
   Al: 4 O at 1.76–1.87 Å
   Mo: 6 O at 2.06–2.24 Å
   O: 1 to 2 Al at 1.76–1.87 Å, 2 Mo at 2.06–2.24 Å
4) Pm-3m, 59.7 Å³ per formula unit, relative energy 431.2 kJ/mol
   Mo: 6 O at 1.95 Å
   O: 2 Mo at 1.95 Å

---

## Crystal structures of AlN (±7 meV/atom)

a) Fm-3m, 16.3 Å³ per formula unit, relative energy 149 meV/atom; a = 4.027 Å
   Al (0.500, 0.000, 0.000): 6 N at 2.01 Å
   N (0.000, 0.000, 0.000): 6 Al at 2.01 Å

b) P6_3/mmc, 19.3 Å³ per formula unit, relative energy 115 meV/atom; a = 3.283 Å, c = 4.139 Å
   Al (0.333, 0.667, 0.750): 5 N at 1.90–2.07 Å
   N (0.333, 0.667, 0.250): 5 Al at 1.90–2.07 Å

c) F-43m, 20.8 Å³ per formula unit, relative energy 27 meV/atom; a = 4.363 Å
   Al (0.750, 0.750, 0.750): 4 N at 1.89 Å
   N (0.000, 0.500, 0.000): 4 Al at 1.89 Å

d) P6_3mc, 20.7 Å³ per formula unit, relative energy 0 meV/atom; a = 3.102 Å, c = 4.969 Å
   Al (0.667, 0.333, 0.499): 4 N at 1.88 Å
   N (0.667, 0.333, 0.881): 4 Al at 1.88 Å

---

## Crystal structures of AlN5I3

a) P-1, 143.9 Å³ per formula unit, energy above the lowest 54 meV/atom; a = 6.404 Å, b = 6.756 Å, c = 7.285 Å, α = 89.2 °, β = 69.6 °, γ = 77.5 °
   Al: 5 N at 1.91–2.05 Å
   I: 3 to 4 N at 1.92–2.34 Å, 1 I at 3.20–3.31 Å
   N: 1 Al at 1.91–2.05 Å, 2 I at 1.92–2.34 Å

b) P-1, 147.4 Å³ per formula unit, energy above the lowest 0 meV/atom; a = 6.213 Å, b = 6.246 Å, c = 8.137 Å, α = 82.3 °, β = 86.7 °, γ = 70.4 °
   Al: 5 N at 1.86–2.09 Å
   I: 3 to 4 N at 1.91–2.51 Å, 0 to 1 I at 3.15 Å
   N: 1 Al at 1.86–2.09 Å, 2 I at 1.91–2.51 Å, 0 to 1 N at 1.42 Å

---

## Crystal structures of AlNb4N3 (±1.2 kcal/mol)

1) P6_3/mmc, 98.5 Å³ per formula unit, energy above the lowest 15.5 kcal/mol; a = 3.056 Å, c = 24.366 Å
   Nb (0.667, 0.333, 0.949): 6 N at 2.16–2.21 Å
   Nb (0.000, 0.000, 0.841): 3 N at 2.19 Å
   Al (0.667, 0.333, 0.750): no near neighbours
   N (0.000, 0.000, 0.000): 6 Nb at 2.16 Å
   N (0.333, 0.667, 0.895): 6 Nb at 2.19–2.21 Å
2) P6_3/mmc, 97.2 Å³ per formula unit, energy above the lowest 0.0 kcal/mol; a = 2.964 Å, c = 25.547 Å
   Nb (0.667, 0.333, 0.946): 6 N at 2.18–2.20 Å
   Nb (0.667, 0.333, 0.338): 3 N at 2.21 Å
   Al (0.667, 0.333, 0.750): 6 Al at 2.96 Å
   N (0.000, 0.000, 0.000): 6 Nb at 2.20 Å
   N (0.000, 0.000, 0.893): 6 Nb at 2.18–2.21 Å

---

## Crystal structures of AlNbO4 (±0.9 kcal/mol)

A) C2/m, 69.9 Å³ per formula unit, relative energy 5.5 kcal/mol; a = 12.028 Å, b = 3.750 Å, c = 12.945 Å, β = 106.7 °
   Nb: 6 O at 1.78–2.39 Å
   Al: 6 O at 1.82–2.09 Å
   O: 1 to 2 Nb at 1.78–2.39 Å, 1 to 2 Al at 1.82–2.09 Å
B) C2/m, 69.8 Å³ per formula unit, relative energy 1.9 kcal/mol; a = 12.076 Å, b = 3.754 Å, c = 36.954 Å, β = 90.8 °
   Nb: 6 O at 1.78–2.37 Å
   Al: 6 O at 1.82–2.07 Å
   O: 1 to 3 Al at 1.82–2.07 Å, 1 to 2 Nb at 1.78–2.37 Å
C) C2/m, 69.8 Å³ per formula unit, relative energy 0.0 kcal/mol; a = 12.103 Å, b = 3.755 Å, c = 6.449 Å, β = 107.8 °
   Nb: 6 O at 1.78–2.29 Å
   Al: 6 O at 1.84–1.96 Å
   O: 1 to 3 Al at 1.84–1.96 Å, 1 to 2 Nb at 1.78–2.29 Å
D) C2/m, 70.1 Å³ per formula unit, relative energy 7.8 kcal/mol; a = 11.865 Å, b = 3.755 Å, c = 6.541 Å, β = 105.9 °
   Nb: 6 O at 1.77–2.56 Å
   Al: 6 O at 1.83–1.99 Å
   O: 1 to 3 Nb at 1.77–2.56 Å, 1 to 2 Al at 1.83–1.99 Å